## Relaxed crystal structure (calculated, ±5 kJ/mol per atom)

### Mg3Ir
Space group P6_3/mmc (No. 194), 8 atoms in the conventional cell
Cell: a = 4.541 Å, c = 8.198 Å
Mg ×2 at 0.0000 0.0000 0.2500; neighbours 3 Ir at 2.62 Å, 6 Mg at 2.98 Å
Mg ×4 at 0.3333 0.6667 0.5778; neighbours 4 Ir at 2.69–2.98 Å, 7 Mg at 2.82–2.98 Å
Ir ×2 at 0.3333 0.6667 0.2500; neighbours 11 Mg at 2.62–2.98 Å
Volume 73.2 Å³ per formula unit, formation energy -95 kJ/mol
Same arrangement of atoms: Na3Sb, Li3As, Mg3Au, Li3Sb